# Ca4Mn4O11 polymorphs (calculated, ±7 meV/atom)

a) P4/mmm, 210.9 Å³ per formula unit, energy above the lowest 55 meV/atom
   Ca: 10 to 12 O at 2.54–2.76 Å
   Mn: 5 to 6 O at 1.81–1.92 Å
   O: 2 Mn at 1.81–1.92 Å, 4 Ca at 2.54–2.76 Å

b) P1, 213.7 Å³ per formula unit, energy above the lowest 11 meV/atom
   Ca: 6 to 12 O at 2.23–3.15 Å
   Mn: 4 to 6 O at 1.79–2.32 Å
   O: 2 Mn at 1.79–2.32 Å, 2 to 4 Ca at 2.23–3.15 Å

c) P2_1, 210.6 Å³ per formula unit, energy above the lowest 0 meV/atom
   Ca: 9 to 11 O at 2.30–3.14 Å
   Mn: 5 to 6 O at 1.83–1.98 Å
   O: 2 Mn at 1.83–1.98 Å, 3 to 4 Ca at 2.30–3.14 Å


# Ca4MnN4 polymorphs (±6 kJ/mol)

a) Pnma, 146.7 Å³ per formula unit, relative energy 0.0 kJ/mol; a = 11.015 Å, b = 4.895 Å, c = 10.882 Å
   Ca: 4 to 6 N at 2.29–3.08 Å
   Mn: 3 N at 1.68–1.81 Å
   N: 0 to 1 Mn at 1.68–1.81 Å, 5 Ca at 2.29–3.08 Å
b) P-1, 135.3 Å³ per formula unit, relative energy 6.8 kJ/mol; a = 5.923 Å, b = 5.966 Å, c = 8.733 Å, α = 78.4 °, β = 70.8 °, γ = 68.8 °
   Ca: 4 to 6 N at 2.35–2.90 Å
   Mn: 4 N at 1.89–1.92 Å
   N: 1 Mn at 1.89–1.92 Å, 5 Ca at 2.35–2.90 Å